# Relaxed crystal structures (calculated, from a machine-learned potential, ±0.05 eV per atom)

### V4O5F7
Space group P1 (No. 1), 16 atoms in the conventional cell
Cell: a = 5.124 Å, b = 5.338 Å, c = 7.275 Å, α = 86.80 °, β = 89.84 °, γ = 89.84 °
V ×1 at 0.5349 0.4649 0.4915; neighbours 2 O at 1.60–2.20 Å, 4 F at 1.91–1.94 Å
V ×1 at 0.5337 0.5332 0.0050; neighbours 2 O at 1.60–2.19 Å, 4 F at 1.91–1.96 Å
V ×1 at 0.0216 0.9562 0.5115; neighbours 3 O at 1.60–2.19 Å, 3 F at 1.92–1.95 Å
V ×1 at 0.0339 0.0442 0.0156; neighbours 3 O at 1.62–2.24 Å, 3 F at 1.91–2.04 Å
O ×1 at 0.7790 0.2892 0.4483; neighbours 2 V at 1.60–2.19 Å
O ×1 at 0.7772 0.7064 0.0482; neighbours 2 V at 1.60–2.24 Å
O ×1 at 0.2012 0.2900 0.9515; neighbours 2 V at 1.62–2.19 Å
O ×1 at 0.1982 0.7096 0.5412; neighbours 2 V at 1.60–2.20 Å
O ×1 at 0.0863 0.0095 0.2387; neighbours 2 V at 1.65–2.02 Å
F ×1 at 0.8961 0.9964 0.7578; neighbours 2 V at 1.92–2.04 Å
F ×1 at 0.7016 0.2051 0.0443; neighbours 2 V at 1.92–1.96 Å
F ×1 at 0.6965 0.7913 0.4504; neighbours 2 V at 1.94 Å
F ×1 at 0.5952 0.5018 0.7478; neighbours 2 V at 1.91 Å
F ×1 at 0.3843 0.4983 0.2484; neighbours 2 V at 1.93 Å
F ×1 at 0.2816 0.2077 0.5564; neighbours 2 V at 1.93 Å
F ×1 at 0.2785 0.7962 0.9437; neighbours 2 V at 1.91–1.95 Å
Volume 198.7 Å³ per formula unit, formation energy -44.19 eV per formula unit

### CeGaO3
Space group Pm-3m (No. 221), 5 atoms in the conventional cell
Cell: a = 3.840 Å
Ce ×1 at 0.0000 0.0000 0.0000; neighbours 12 O at 2.72 Å
Ga ×1 at 0.5000 0.5000 0.5000; neighbours 6 O at 1.92 Å
O ×3 at 0.5000 0.5000 0.0000; neighbours 2 Ga at 1.92 Å, 4 Ce at 2.72 Å
Volume 56.6 Å³ per formula unit, formation energy -15.11 eV per formula unit

### CaCl2O6
Space group C2/c (No. 15), 36 atoms in the conventional cell
Cell: a = 11.078 Å, b = 7.456 Å, c = 7.648 Å, β = 128.19 °
Ca ×4 at 0.0000 0.8372 0.7500; neighbours 10 O at 2.49–2.77 Å, 4 Cl at 3.29–3.58 Å
Cl ×8 at 0.8019 0.5042 0.3116; neighbours 3 O at 1.47–1.50 Å, 2 Ca at 3.29–3.58 Å
O ×8 at 0.6358 0.4514 0.1560; neighbours 1 Cl at 1.50 Å, 2 Ca at 2.57–2.62 Å
O ×8 at 0.8917 0.3379 0.4122; neighbours 1 Cl at 1.47 Å, 1 Ca at 2.55 Å
O ×8 at 0.8116 0.6041 0.4888; neighbours 1 Cl at 1.49 Å, 2 Ca at 2.49–2.77 Å
Volume 124.1 Å³ per formula unit, formation energy -7.57 eV per formula unit

### MgCeHg2
Space group Fm-3m (No. 225), 16 atoms in the conventional cell
Cell: a = 7.257 Å
Ce ×4 at 0.0000 0.0000 0.0000; neighbours 8 Hg at 3.14 Å, 6 Mg at 3.63 Å
Mg ×4 at 0.0000 0.0000 0.5000; neighbours 8 Hg at 3.14 Å, 6 Ce at 3.63 Å
Hg ×8 at 0.2500 0.2500 0.7500; neighbours 4 Ce at 3.14 Å, 4 Mg at 3.14 Å
Volume 95.5 Å³ per formula unit, formation energy -2.32 eV per formula unit

### Li2CrSiO4
Space group Pca2_1 (No. 29), 64 atoms in the conventional cell
Cell: a = 10.033 Å, b = 5.317 Å, c = 13.595 Å
Li ×4 at 0.4263 0.8802 0.4242; neighbours 3 O at 1.84–1.95 Å
Li ×4 at 0.4507 0.4974 0.0492; neighbours 4 O at 1.87–1.98 Å
Li ×4 at 0.7388 0.9052 0.7928; neighbours 4 O at 1.89–2.42 Å
Li ×4 at 0.6841 0.4739 0.6948; neighbours 3 O at 1.98–2.05 Å
Cr ×4 at 0.5809 0.3379 0.3287; neighbours 4 O at 1.99–2.14 Å
Cr ×4 at 0.6881 0.0606 0.5616; neighbours 5 O at 1.96–2.56 Å
Si ×4 at 0.5002 0.0264 0.1943; neighbours 4 O at 1.62–1.64 Å
Si ×4 at 0.6919 0.5831 0.9346; neighbours 4 O at 1.61–1.65 Å
O ×4 at 0.5432 0.2394 0.6462; neighbours 1 Si at 1.62 Å, 2 Li at 1.92–2.00 Å, 1 Cr at 2.08 Å
O ×4 at 0.5495 0.9482 0.8082; neighbours 1 Si at 1.63 Å, 2 Li at 1.84–1.92 Å, 1 Cr at 2.03 Å
O ×4 at 0.5381 0.4812 0.9255; neighbours 1 Si at 1.64 Å, 2 Li at 1.90–1.95 Å, 1 Cr at 2.02 Å
O ×4 at 0.5914 0.7762 0.6303; neighbours 1 Si at 1.64 Å, 2 Li at 1.87–2.05 Å, 1 Cr at 2.03 Å
O ×4 at 0.6552 0.1186 0.2084; neighbours 1 Si at 1.64 Å, 1 Li at 1.93 Å, 2 Cr at 2.14–2.56 Å
O ×4 at 0.7392 0.5622 0.3243; neighbours 1 Si at 1.65 Å, 2 Li at 1.89–1.98 Å, 1 Cr at 1.99 Å
O ×4 at 0.7301 0.3978 0.5087; neighbours 1 Si at 1.61 Å, 1 Li at 1.98 Å, 1 Cr at 1.98 Å
O ×4 at 0.6997 0.8754 0.9679; neighbours 1 Si at 1.62 Å, 2 Li at 1.91–2.42 Å, 1 Cr at 1.96 Å
Volume 90.6 Å³ per formula unit, formation energy -19.94 eV per formula unit

### Na3Ca2Sn2P3S3O24
Space group P1 (No. 1), 111 atoms in the conventional cell
Cell: a = 8.674 Å, b = 8.689 Å, c = 22.630 Å, α = 89.43 °, β = 89.93 °, γ = 60.50 °
Na: neighbours 6 to 9 O at 2.21–3.03 Å
Ca: neighbours 6 to 8 O at 2.19–2.97 Å
Sn: neighbours 6 O at 1.96–2.11 Å
P: neighbours 4 O at 1.48–1.57 Å
S: neighbours 4 O at 1.44–1.52 Å
O: neighbours 0 to 1 P at 1.48–1.57 Å, 0 to 2 Na at 2.21–3.03 Å, 0 to 2 Ca at 2.19–2.97 Å, 0 to 1 Sn at 1.96–2.11 Å, 0 to 1 S at 1.44–1.52 Å
Volume 494.8 Å³ per formula unit, formation energy -85.58 eV per formula unit